# Crystal structures (calculated, ±5 kJ/mol per atom)

MgEuSn
Space group Pnma (No. 62), 12 atoms in the conventional cell
Cell: a = 8.004 Å, b = 4.814 Å, c = 8.701 Å
Eu ×4 at 0.5111 0.2500 0.1913
Mg ×4 at 0.6518 0.2500 0.5695
Sn ×4 at 0.7765 0.2500 0.8937
Volume 83.8 Å³ per formula unit, formation energy -201 kJ/mol

CeReB4
Space group Pbam (No. 55), 24 atoms in the conventional cell
Cell: a = 5.997 Å, b = 11.607 Å, c = 3.641 Å
Ce ×4 at 0.6260 0.6502 0.0000
Re ×4 at 0.6356 0.9094 0.0000
B ×4 at 0.0253 0.3094 0.5000
B ×4 at 0.8877 0.5461 0.5000
B ×4 at 0.7146 0.3148 0.5000
B ×4 at 0.6378 0.4684 0.5000
Volume 63.4 Å³ per formula unit, formation energy -350 kJ/mol

---

# Crystal structures (±1.2 kcal/mol per atom)

Mg6CuSb
Space group Amm2 (No. 38), 16 atoms in the conventional cell
Cell: a = 4.954 Å, b = 6.140 Å, c = 11.123 Å
Mg ×4 at 0.5000 0.2478 0.0798; neighbours 1 Cu at 2.65 Å, 8 Mg at 3.04–3.18 Å, 2 Sb at 3.05 Å
Mg ×2 at 0.5000 0.0000 0.3304; neighbours 10 Mg at 3.06–3.18 Å, 2 Cu at 3.13 Å
Mg ×4 at 0.0000 0.7377 0.4025; neighbours 2 Cu at 2.88 Å, 8 Mg at 2.92–3.24 Å, 2 Sb at 3.09–3.26 Å
Mg ×2 at 0.0000 0.0000 0.1628; neighbours 10 Mg at 3.05–3.24 Å, 2 Sb at 3.07 Å
Cu ×2 at 0.5000 0.5000 0.3850; neighbours 8 Mg at 2.65–3.13 Å
Sb ×2 at 0.0000 0.5000 0.1572; neighbours 10 Mg at 3.05–3.26 Å
Volume 169.2 Å³ per formula unit, formation energy -9 kcal/mol

---

Ca5Te3O14
Space group Cmce (No. 64), 88 atoms in the conventional cell
Cell: a = 10.386 Å, b = 10.344 Å, c = 10.440 Å
Ca ×8 at 0.5000 0.2460 0.7259; neighbours 7 O at 2.26–2.56 Å
Ca ×8 at 0.7500 0.4824 0.7500; neighbours 8 O at 2.29–2.83 Å
Ca ×4 at 0.5000 0.5000 0.0000; neighbours 8 O at 2.49–2.73 Å
Te ×8 at 0.7500 0.7500 0.5000; neighbours 6 O at 1.89–1.96 Å
Te ×4 at 0.5000 0.5000 0.5000; neighbours 6 O at 1.86–1.93 Å
O ×8 at 0.5000 0.5540 0.6697; neighbours 1 Te at 1.86 Å, 3 Ca at 2.27–2.83 Å
O ×16 at 0.3730 0.6207 0.4380; neighbours 2 Te at 1.93–1.96 Å, 2 Ca at 2.56 Å
O ×16 at 0.6432 0.6796 0.1290; neighbours 1 Te at 1.89 Å, 3 Ca at 2.26–2.73 Å
O ×16 at 0.6652 0.3677 0.1122; neighbours 1 Te at 1.90 Å, 3 Ca at 2.29–2.49 Å
Volume 280.4 Å³ per formula unit, formation energy -1196 kcal/mol

---

Mg2CeDy
Space group Fm-3m (No. 225), 16 atoms in the conventional cell
Cell: a = 7.651 Å
Ce ×4 at 0.0000 0.0000 0.0000; neighbours 8 Mg at 3.31 Å, 6 Dy at 3.83 Å
Dy ×4 at 0.5000 0.5000 0.5000; neighbours 8 Mg at 3.31 Å, 6 Ce at 3.83 Å
Mg ×8 at 0.2500 0.2500 0.7500; neighbours 4 Dy at 3.31 Å, 4 Ce at 3.31 Å
Volume 112.0 Å³ per formula unit, formation energy -9 kcal/mol

---

ZrPd2In
Space group Fm-3m (No. 225), 16 atoms in the conventional cell
Cell: a = 6.511 Å
Zr ×4 at 0.5000 0.5000 0.5000; neighbours 8 Pd at 2.82 Å, 6 In at 3.26 Å
In ×4 at 0.0000 0.0000 0.0000; neighbours 8 Pd at 2.82 Å, 6 Zr at 3.26 Å
Pd ×8 at 0.7500 0.7500 0.7500; neighbours 4 Zr at 2.82 Å, 4 In at 2.82 Å, 6 Pd at 3.26 Å
Volume 69.0 Å³ per formula unit, formation energy -76 kcal/mol

---

Ca2MnO3
Space group I4/mmm (No. 139), 12 atoms in the conventional cell
Cell: a = 3.320 Å, c = 13.887 Å
Ca ×4 at 0.0000 0.0000 0.3372; neighbours 6 O at 2.26–2.45 Å
Mn ×2 at 0.5000 0.5000 0.5000; neighbours 6 O at 2.23–2.35 Å
O ×2 at 0.0000 0.0000 0.5000; neighbours 2 Ca at 2.26 Å, 4 Mn at 2.35 Å
O ×4 at 0.5000 0.5000 0.3392; neighbours 1 Mn at 2.23 Å, 5 Ca at 2.35–2.45 Å
Volume 76.5 Å³ per formula unit, formation energy -395 kcal/mol

---

K2LiMn2O4
Space group P-1 (No. 2), 18 atoms in the conventional cell
Cell: a = 6.323 Å, b = 6.350 Å, c = 6.467 Å, α = 94.76 °, β = 93.26 °, γ = 94.13 °
K ×2 at 0.0230 0.9862 0.2519; neighbours 6 O at 2.65–2.88 Å
K ×1 at 0.5000 0.0000 0.0000; neighbours 8 O at 2.87–3.07 Å
K ×1 at 0.0000 0.5000 0.5000; neighbours 8 O at 2.70–3.16 Å
Li ×2 at 0.6456 0.3652 0.2439; neighbours 4 O at 1.98–2.14 Å
Mn ×2 at 0.1850 0.4177 0.0417; neighbours 4 O at 2.00–2.09 Å, 1 Mn at 2.68 Å
Mn ×2 at 0.5810 0.8052 0.4643; neighbours 4 O at 1.84–1.95 Å, 1 Mn at 2.76 Å
O ×2 at 0.6689 0.1003 0.4266; neighbours 2 Mn at 1.88–1.95 Å, 1 Li at 2.14 Å, 4 K at 2.68–3.16 Å
O ×2 at 0.8698 0.2939 0.0440; neighbours 2 Mn at 2.00–2.09 Å, 1 Li at 2.02 Å, 4 K at 2.65–3.16 Å
O ×2 at 0.3406 0.3290 0.2950; neighbours 2 Mn at 1.89–2.00 Å, 1 Li at 1.98 Å, 3 K at 2.83–2.98 Å
O ×2 at 0.2822 0.3242 0.7503; neighbours 2 Mn at 1.84–2.07 Å, 1 Li at 1.99 Å, 3 K at 2.66–3.07 Å
Volume 128.8 Å³ per formula unit, formation energy -378 kcal/mol